Relaxed crystal structures (calculated, ±0.03 eV per atom)

### LiFe2S3O12
Space group R32 (No. 155), 108 atoms in the conventional cell
Cell: a = 8.563 Å, c = 20.825 Å
Li ×6 at 0.3333 0.6667 0.9132; neighbours 6 O at 2.20–2.31 Å
Fe ×6 at 0.3333 0.6667 0.5615; neighbours 6 O at 2.05–2.12 Å
Fe ×6 at 0.3333 0.6667 0.2726; neighbours 6 O at 1.96–2.01 Å
S ×9 at 0.0000 0.2942 0.5000; neighbours 4 O at 1.46 Å
S ×9 at 0.9693 0.6359 0.3333; neighbours 4 O at 1.45–1.49 Å
O ×18 at 0.8385 0.3106 0.5065; neighbours 1 S at 1.46 Å, 1 Fe at 2.12 Å, 1 Li at 2.20 Å
O ×18 at 0.1808 0.1722 0.3302; neighbours 1 S at 1.49 Å, 1 Fe at 2.01 Å, 1 Li at 2.31 Å
O ×18 at 0.1319 0.4766 0.2242; neighbours 1 S at 1.47 Å, 1 Fe at 1.96 Å
O ×18 at 0.6665 0.1236 0.3915; neighbours 1 S at 1.45 Å, 1 Fe at 2.05 Å
Volume 220.4 Å³ per formula unit, formation energy -30.76 eV per formula unit
Same arrangement of atoms: LiFe2P3O12

### LiFeS2O8
Space group P1 (No. 1), 36 atoms in the conventional cell
Cell: a = 8.214 Å, b = 8.234 Å, c = 8.818 Å, α = 90.47 °, β = 117.29 °, γ = 119.88 °
Li ×1 at 0.3043 0.1265 0.4654; neighbours 6 O at 1.89–2.40 Å
Li ×1 at 0.5752 0.4036 0.3609; neighbours 4 O at 1.92–2.03 Å
Li ×1 at 0.9645 0.1762 0.3644; neighbours 4 O at 1.94–2.04 Å
Fe ×1 at 0.7075 0.3518 0.0546; neighbours 6 O at 1.94–2.08 Å
Fe ×1 at 0.2854 0.6458 0.9288; neighbours 6 O at 1.97–1.99 Å
Fe ×1 at 0.7006 0.8532 0.5557; neighbours 6 O at 1.94–2.08 Å
S ×1 at 0.7803 0.7395 0.2508; neighbours 4 O at 1.44–1.50 Å
S ×1 at 0.5076 0.0402 0.2517; neighbours 4 O at 1.43–1.50 Å
S ×1 at 0.2139 0.4746 0.2509; neighbours 4 O at 1.45–1.49 Å
S ×1 at 0.7901 0.5442 0.7433; neighbours 4 O at 1.45–1.47 Å
S ×1 at 0.5022 0.9609 0.7559; neighbours 4 O at 1.43–1.49 Å
S ×1 at 0.2052 0.2486 0.7466; neighbours 4 O at 1.45–1.47 Å
O ×1 at 0.4043 0.2876 0.9102; neighbours 1 S at 1.47 Å, 1 Fe at 1.97 Å
O ×1 at 0.7936 0.5013 0.9055; neighbours 1 S at 1.47 Å, 1 Fe at 1.94 Å
O ×1 at 0.9550 0.9440 0.3016; neighbours 1 S at 1.44 Å, 2 Li at 1.94–2.11 Å
O ×1 at 0.6460 0.1113 0.9349; neighbours 1 S at 1.49 Å, 1 Fe at 1.94 Å
O ×1 at 0.7303 0.6971 0.3951; neighbours 1 S at 1.50 Å, 1 Li at 2.03 Å, 1 Fe at 2.08 Å
O ×1 at 0.8448 0.6095 0.2248; neighbours 1 S at 1.47 Å, 1 Fe at 2.01 Å
O ×1 at 0.6200 0.2427 0.2350; neighbours 1 S at 1.50 Å, 1 Li at 1.99 Å, 1 Fe at 2.07 Å
O ×1 at 0.3641 0.0171 0.3105; neighbours 1 S at 1.43 Å, 1 Li at 1.99 Å
O ×1 at 0.9994 0.3813 0.2421; neighbours 1 S at 1.49 Å, 1 Li at 1.98 Å, 1 Fe at 2.08 Å
O ×1 at 0.7271 0.6855 0.7100; neighbours 1 S at 1.47 Å, 1 Fe at 1.97 Å
O ×1 at 0.6352 0.3671 0.5907; neighbours 1 S at 1.45 Å, 2 Li at 1.92–2.09 Å
O ×1 at 0.3320 0.9834 0.6316; neighbours 1 S at 1.43 Å, 1 Li at 1.89 Å
O ×1 at 0.6936 0.0262 0.3851; neighbours 1 S at 1.50 Å, 1 Li at 2.04 Å, 1 Fe at 2.08 Å
O ×1 at 0.3740 0.6636 0.3961; neighbours 1 S at 1.47 Å, 1 Fe at 1.99 Å
O ×1 at 0.2847 0.3417 0.2854; neighbours 1 S at 1.45 Å, 2 Li at 1.93–2.40 Å
O ×1 at 0.0140 0.6373 0.7754; neighbours 1 S at 1.47 Å, 1 Fe at 1.97 Å
O ×1 at 0.6544 0.9873 0.6980; neighbours 1 S at 1.48 Å, 1 Fe at 1.94 Å
O ×1 at 0.4061 0.7649 0.7815; neighbours 1 S at 1.48 Å, 1 Fe at 1.97 Å
O ×1 at 0.1455 0.3788 0.7843; neighbours 1 S at 1.47 Å, 1 Fe at 1.97 Å
O ×1 at 0.2371 0.2783 0.5976; neighbours 1 S at 1.45 Å, 2 Li at 1.96–2.12 Å
O ×1 at 0.3912 0.9002 0.0777; neighbours 1 S at 1.46 Å, 1 Fe at 1.99 Å
O ×1 at 0.0234 0.0436 0.7019; neighbours 1 S at 1.47 Å, 1 Fe at 1.96 Å
O ×1 at 0.1752 0.5099 0.0795; neighbours 1 S at 1.46 Å, 1 Fe at 1.99 Å
O ×1 at 0.5760 0.6852 0.0855; neighbours 1 S at 1.46 Å, 1 Fe at 1.98 Å
Volume 145.8 Å³ per formula unit, formation energy -20.99 eV per formula unit

### Li2Fe3SbO8
Space group P4_332 (No. 212), 56 atoms in the conventional cell
Cell: a = 8.437 Å
Li ×8 at 0.0015 0.0015 0.0015; neighbours 4 O at 1.99 Å
Fe ×12 at 0.1162 0.1338 0.6250; neighbours 6 O at 1.96–2.10 Å
Sb ×4 at 0.1250 0.8750 0.3750; neighbours 6 O at 1.98 Å
O ×24 at 0.1143 0.1098 0.3855; neighbours 1 Sb at 1.98 Å, 1 Li at 2.00 Å, 2 Fe at 2.03–2.10 Å
O ×8 at 0.1156 0.6156 0.8844; neighbours 3 Fe at 1.96 Å, 1 Li at 1.99 Å
Volume 150.1 Å³ per formula unit, formation energy -26.08 eV per formula unit
Same arrangement of atoms: Li2Ti3VO8, Li2MgMn3O8, MgCu2Mn3O8, Li2Co3NbO8